## Relaxed crystal structures (computed, from a machine-learned potential, ±0.03 eV per atom)

CuV5O12
Space group C2 (No. 5), 36 atoms in the conventional cell
Cell: a = 9.862 Å, b = 8.801 Å, c = 5.832 Å, β = 110.02 °
V ×2 at 0.0000 0.9202 0.0000; neighbours 6 O at 1.95–2.03 Å
V ×4 at 0.7932 0.4089 0.5028; neighbours 4 O at 1.63–1.79 Å
V ×4 at 0.8036 0.5894 0.0200; neighbours 4 O at 1.68–1.75 Å
Cu ×2 at 0.0000 0.0900 0.5000; neighbours 6 O at 2.02–2.41 Å
O ×4 at 0.6109 0.4242 0.3646; neighbours 2 V at 1.71–2.03 Å, 1 Cu at 2.13 Å
O ×4 at 0.8419 0.2308 0.5143; neighbours 1 V at 1.63 Å, 1 Cu at 2.02 Å
O ×4 at 0.6226 0.5842 0.9352; neighbours 2 V at 1.68–2.00 Å, 1 Cu at 2.41 Å
O ×4 at 0.8724 0.5037 0.3080; neighbours 2 V at 1.75–1.79 Å
O ×4 at 0.8542 0.4851 0.8062; neighbours 2 V at 1.75–1.79 Å
O ×4 at 0.8650 0.7686 0.0374; neighbours 2 V at 1.68–1.95 Å
Volume 237.8 Å³ per formula unit, formation energy -39.65 eV per formula unit

---

Li2VC2O6
Space group R-3 (No. 148), 33 atoms in the conventional cell
Cell: a = 4.707 Å, c = 15.932 Å
Li ×6 at 0.0000 0.0000 0.2031; neighbours 3 O at 1.94 Å
V ×3 at 0.6667 0.3333 0.3333; neighbours 6 O at 2.13 Å
C ×6 at 0.3333 0.6667 0.0809; neighbours 3 O at 1.29 Å
O ×18 at 0.0530 0.6516 0.2515; neighbours 1 C at 1.29 Å, 1 Li at 1.94 Å, 1 V at 2.13 Å
Volume 101.9 Å³ per formula unit, formation energy -21.83 eV per formula unit

* * *

## Relaxed crystal structures (±5 kJ/mol per atom)

### Na2AlFeSi4O12
Space group C2 (No. 5), 40 atoms in the conventional cell
Cell: a = 9.500 Å, b = 8.635 Å, c = 5.252 Å, β = 107.65 °
Na ×2; neighbours 8 O at 2.36–2.76 Å
Na ×2; neighbours 8 O at 2.35–2.80 Å
Al ×2; neighbours 6 O at 1.86–2.00 Å
Fe ×2; neighbours 6 O at 1.91–2.08 Å
Si ×4; neighbours 4 O at 1.59–1.64 Å
Si ×4; neighbours 4 O at 1.59–1.64 Å
O ×4; neighbours 1 Si at 1.63 Å, 1 Al at 2.00 Å, 1 Fe at 2.04 Å, 1 Na at 2.36 Å
O ×4; neighbours 1 Si at 1.63 Å, 1 Al at 1.91 Å, 1 Fe at 2.08 Å, 1 Na at 2.35 Å
O ×4; neighbours 1 Si at 1.59 Å, 1 Al at 1.86 Å, 1 Na at 2.38 Å
O ×4; neighbours 1 Si at 1.59 Å, 1 Fe at 1.91 Å, 1 Na at 2.41 Å
O ×4; neighbours 2 Si at 1.63 Å, 2 Na at 2.40–2.80 Å
O ×4; neighbours 2 Si at 1.63 Å, 2 Na at 2.38–2.76 Å
Volume 205.3 Å³ per formula unit, formation energy -5668 kJ/mol

### LiGaBr4
Space group P2_1/c (No. 14), 24 atoms in the conventional cell
Cell: a = 7.353 Å, b = 6.723 Å, c = 13.448 Å, β = 92.90 °
Li ×4; neighbours 6 Br at 2.61–2.83 Å
Ga ×4; neighbours 4 Br at 2.31–2.35 Å
Br ×4; neighbours 1 Ga at 2.32 Å, 1 Li at 2.61 Å
Br ×4; neighbours 1 Ga at 2.35 Å, 2 Li at 2.81 Å
Br ×4; neighbours 1 Ga at 2.35 Å, 2 Li at 2.78–2.83 Å
Br ×4; neighbours 1 Ga at 2.31 Å, 1 Li at 2.66 Å
Volume 166.0 Å³ per formula unit, formation energy -740 kJ/mol

### YPd2Zn
Space group Fm-3m (No. 225), 16 atoms in the conventional cell
Cell: a = 6.535 Å
Y ×4; neighbours 8 Pd at 2.83 Å, 6 Zn at 3.27 Å, 12 Y at 4.62 Å
Zn ×4; neighbours 8 Pd at 2.83 Å, 6 Y at 3.27 Å
Pd ×8; neighbours 4 Zn at 2.83 Å, 4 Y at 2.83 Å, 6 Pd at 3.27 Å
Volume 69.8 Å³ per formula unit, formation energy -293 kJ/mol